Crystal structures of NbCo2Sn (computed, from a machine-learned potential, ±0.6 kcal/mol)

A) Fm-3m, 57.8 Å³ per formula unit, energy above the lowest 0.0 kcal/mol
   Nb: 8 Co at 2.66 Å, 6 Sn at 3.07 Å
   Co: 4 Sn at 2.66 Å, 4 Nb at 2.66 Å, 6 Co at 3.07 Å
   Sn: 8 Co at 2.66 Å, 6 Nb at 3.07 Å
B) P4/mmm, 59.3 Å³ per formula unit, energy above the lowest 10.3 kcal/mol
   Nb: 8 Co at 2.62 Å, 2 Sn at 2.90 Å, 4 Nb at 3.20 Å
   Co: 4 Nb at 2.62 Å, 6 Co at 2.65–3.20 Å, 4 Sn at 2.76 Å
   Sn: 8 Co at 2.76 Å, 2 Nb at 2.90 Å, 4 Sn at 3.20 Å

* * *

Relaxed crystal structure (±0.05 eV/atom)

Nb3Sn
Space group Pm-3n (No. 223), 8 atoms in the conventional cell
Cell: a = 5.273 Å
Nb ×6 at 0.2500 0.0000 0.5000; neighbours 10 Nb at 2.64–3.23 Å, 4 Sn at 2.95 Å
Sn ×2 at 0.0000 0.0000 0.0000; neighbours 12 Nb at 2.95 Å
Volume 73.3 Å³ per formula unit, formation energy -0.266 eV/atom

* * *

Li4Q3Sn3Nb2O16 in Cm (No. 8): Q = Mn, Fe, Co and Ni (±0.03 eV/atom)

compound	a (Å)	b (Å)	c (Å)	β (°)	volume per formula unit (Å³)	Q–O distance (Å)	formation energy from the elements (eV/atom)
Li4Mn3Sn3Nb2O16	10.719	6.104	9.799	90.4	320.5	2.04	-2.291
Li4Fe3Sn3Nb2O16	10.602	6.057	9.745	90.1	312.9	1.98	-2.158
Li4Co3Sn3Nb2O16	10.519	6.050	9.709	90.2	309.0	1.98	-2.124
Li4Ni3Sn3Nb2O16	10.405	6.043	9.663	90.7	303.8	1.97	-2.128

* * *

Crystal structures of Mg30SnNbO32 (±10 kcal/mol)

A) P4/mmm, 612.3 Å³ per formula unit, energy above the lowest 0.0 kcal/mol; a = 8.493 Å, c = 8.489 Å
   Mg: 6 O at 1.95–2.17 Å
   Nb: 6 O at 2.20–2.22 Å
   Sn: 6 O at 2.29 Å
   O: 5 to 6 Mg at 1.95–2.17 Å, 0 to 1 Sn at 2.29 Å, 0 to 1 Nb at 2.20–2.22 Å
B) P4/mmm, 614.0 Å³ per formula unit, energy above the lowest 9.1 kcal/mol; a = 8.482 Å, c = 8.535 Å
   Mg: 6 O at 1.94–2.18 Å
   Nb: 6 O at 2.09–2.23 Å
   Sn: 6 O at 2.17–2.31 Å
   O: 4 to 6 Mg at 1.94–2.18 Å, 0 to 1 Sn at 2.17–2.31 Å, 0 to 1 Nb at 2.09–2.23 Å

* * *

Crystal structures of Sr3CoNb2O9 (±7 meV/atom)

A) P1, 218.3 Å³ per formula unit, relative energy 0 meV/atom; a = 5.460 Å, b = 12.113 Å, c = 13.387 Å, α = 80.6 °, β = 89.6 °, γ = 89.3 °
   Sr: 9 O at 2.40–3.38 Å
   Nb: 6 O at 1.87–2.18 Å
   Co: 3 to 5 O at 1.85–2.12 Å
   O: 1 to 2 Nb at 1.87–2.18 Å, 0 to 1 Co at 1.85–2.12 Å, 1 to 4 Sr at 2.40–3.38 Å
B) P2_1/c, 239.2 Å³ per formula unit, relative energy 138 meV/atom; a = 11.457 Å, b = 5.343 Å, c = 16.014 Å, β = 102.5 °
   Sr: 9 O at 2.51–3.23 Å
   Nb: 4 to 6 O at 1.73–2.01 Å
   Co: 2 to 6 O at 1.86–2.00 Å
   O: 0 to 1 Co at 1.86–2.00 Å, 0 to 2 Nb at 1.73–2.01 Å, 1 to 4 Sr at 2.51–3.23 Å

* * *

Crystal structures of Sr22Nb10O47 (±50 kJ/mol)

1) P1, 1212.1 Å³ per formula unit, energy above the lowest 299.6 kJ/mol
   Sr: 6 to 9 O at 2.33–3.38 Å
   Nb: 5 to 6 O at 1.82–2.80 Å
   O: 1 to 2 Nb at 1.82–2.80 Å, 2 to 5 Sr at 2.33–3.38 Å

2) P1, 1200.0 Å³ per formula unit, energy above the lowest 0.0 kJ/mol
   Sr: 6 to 10 O at 2.35–3.38 Å
   Nb: 5 to 6 O at 1.79–2.72 Å
   O: 1 to 2 Nb at 1.79–2.72 Å, 2 to 5 Sr at 2.35–3.38 Å